# Relaxed crystal structures (computed, ±1.2 kcal/mol per atom)

### TlFeBr3
Space group P6_3 (No. 173), 30 atoms in the conventional cell
Cell: a = 12.505 Å, c = 6.289 Å
Tl ×6; neighbours 8 Br at 3.30–3.63 Å
Fe ×2; neighbours 6 Br at 2.62 Å
Fe ×2; neighbours 6 Br at 2.60–2.62 Å
Fe ×2; neighbours 6 Br at 2.61–2.62 Å
Br ×6; neighbours 2 Fe at 2.60–2.62 Å, 2 Tl at 3.30–3.34 Å
Br ×6; neighbours 2 Fe at 2.62 Å, 3 Tl at 3.50–3.61 Å
Br ×6; neighbours 2 Fe at 2.61–2.62 Å, 3 Tl at 3.39–3.63 Å
Volume 142.0 Å³ per formula unit, formation energy -96 kcal/mol

### Pr5Ga3
Space group P4/ncc (No. 130), 32 atoms in the conventional cell
Cell: a = 7.934 Å, c = 13.856 Å
Pr ×16; neighbours 5 Ga at 3.09–3.35 Å, 11 Pr at 3.29–4.31 Å
Pr ×4; neighbours 6 Ga at 3.10–3.82 Å, 8 Pr at 3.49–3.74 Å
Ga ×8; neighbours 1 Ga at 2.69 Å, 8 Pr at 3.09–3.19 Å
Ga ×4; neighbours 10 Pr at 3.10–3.82 Å
Volume 218.0 Å³ per formula unit, formation energy -99 kcal/mol
Same arrangement of atoms: Sm5Ga3, Y5Ga3, Ho5Ga3

### Li4Ni3SnP4O16
Space group Pm (No. 6), 28 atoms in the conventional cell
Cell: a = 4.713 Å, b = 5.808 Å, c = 10.840 Å, β = 94.82 °
Li ×2; neighbours 6 O at 2.05–2.16 Å
Li ×2; neighbours 5 O at 2.00–2.20 Å
Ni ×1; neighbours 6 O at 2.00–2.14 Å
Ni ×1; neighbours 6 O at 2.02–2.21 Å
Ni ×1; neighbours 5 O at 2.00–2.14 Å
Sn ×1; neighbours 6 O at 2.23–2.68 Å
P ×1; neighbours 4 O at 1.52–1.55 Å
P ×1; neighbours 4 O at 1.52–1.55 Å
P ×1; neighbours 4 O at 1.51–1.56 Å
P ×1; neighbours 4 O at 1.51–1.57 Å
O ×1; neighbours 1 P at 1.53 Å, 2 Li at 2.06 Å, 1 Sn at 2.23 Å
O ×1; neighbours 1 P at 1.51 Å, 2 Li at 2.06 Å
O ×1; neighbours 1 P at 1.51 Å, 1 Ni at 2.11 Å, 2 Li at 2.16 Å
O ×1; neighbours 1 P at 1.54 Å, 1 Ni at 2.00 Å, 2 Li at 2.05 Å
O ×1; neighbours 1 P at 1.54 Å, 1 Ni at 2.03 Å, 2 Li at 2.07 Å
O ×1; neighbours 1 P at 1.52 Å, 2 Li at 2.10 Å, 1 Sn at 2.53 Å
O ×1; neighbours 1 P at 1.52 Å, 1 Ni at 2.11 Å, 2 Li at 2.20 Å
O ×1; neighbours 1 P at 1.54 Å, 2 Li at 2.00 Å, 1 Ni at 2.21 Å
O ×2; neighbours 1 P at 1.55 Å, 2 Ni at 2.02–2.14 Å, 1 Li at 2.18 Å
O ×2; neighbours 1 P at 1.55 Å, 1 Ni at 2.00 Å, 1 Li at 2.07 Å, 1 Sn at 2.68 Å
O ×2; neighbours 1 P at 1.56 Å, 2 Ni at 2.03–2.11 Å, 1 Li at 2.12 Å
O ×2; neighbours 1 P at 1.57 Å, 1 Ni at 2.14 Å, 1 Sn at 2.30 Å
Volume 295.7 Å³ per formula unit, formation energy -1454 kcal/mol

### Na2LiSbCl6
Space group Fm-3m (No. 225), 40 atoms in the conventional cell
Cell: a = 10.133 Å
Na ×8
Li ×4; neighbours 6 Cl at 2.47 Å
Sb ×4; neighbours 6 Cl at 2.60 Å
Cl ×24; neighbours 1 Li at 2.47 Å, 1 Sb at 2.60 Å
Volume 260.1 Å³ per formula unit, formation energy -345 kcal/mol
Same arrangement of atoms: Na2NiHgF6